# Crystal structure (computed, from a machine-learned potential, ±0.03 eV/atom)

### Ni2Hg2SF6
Space group Fd-3m (No. 227), 88 atoms in the conventional cell, origin choice 2
Cell: a = 10.650 Å
Ni ×16 at 0.5000 0.2500 0.7500
Hg ×16 at 0.0000 0.7500 0.2500
S ×8 at 0.3750 0.8750 0.8750
F ×48 at 0.4308 0.1250 0.6250
Volume 151.0 Å³ per formula unit, formation energy -1.762 eV/atom